Mixtures of solids and their lowest-energy products at 0 K (calculated)

5 MnF4 + 2 Ta = 5 MnF2 + 2 TaF5   -629 ± 12 kcal/mol
HCl + HgCl2: no products of lower energy found
SrI2 + Co: no products of lower energy found
SmBr3 + CuBr2: no products of lower energy found
LiI + Ce: no products of lower energy found
MgSe + Bi: no products of lower energy found
3 Li2O + 2 Er = 6 Li + Er2O3   -23 ± 5 kcal/mol
TmN + Hf3N4: no products of lower energy found